Relaxed crystal structures (computed, ±3 kJ/mol per atom)

### SnC4O4
Space group Cc (No. 9), 72 atoms in the conventional cell
Cell: a = 13.881 Å, b = 16.413 Å, c = 4.835 Å, β = 107.08 °
Sn ×4 at 0.2350 0.0819 0.3358; neighbours 5 O at 2.18–2.83 Å
Sn ×4 at 0.7972 0.8797 0.6484; neighbours 4 O at 2.09–2.66 Å
C ×4 at 0.6235 0.6742 0.6246; neighbours 2 O at 1.25–1.27 Å, 1 C at 1.45 Å
C ×4 at 0.3469 0.2765 0.1851; neighbours 2 O at 1.26 Å, 1 C at 1.45 Å
C ×4 at 0.3991 0.0780 0.9645; neighbours 2 O at 1.26 Å, 1 C at 1.51 Å
C ×4 at 0.6230 0.9309 0.2888; neighbours 2 O at 1.24–1.29 Å, 1 C at 1.50 Å
C ×4 at 0.5322 0.7131 0.6490; neighbours 2 C at 1.21–1.45 Å
C ×4 at 0.4484 0.2716 0.1616; neighbours 2 C at 1.21–1.45 Å
C ×4 at 0.4882 0.0219 0.0026; neighbours 3 C at 1.35–1.51 Å
C ×4 at 0.5295 0.9807 0.2500; neighbours 3 C at 1.35–1.50 Å
O ×4 at 0.6510 0.6891 0.4010; neighbours 1 C at 1.27 Å, 1 Sn at 2.18 Å
O ×4 at 0.7756 0.7913 0.9598; neighbours 1 C at 1.26 Å, 1 Sn at 2.17 Å
O ×4 at 0.1633 0.1218 0.8094; neighbours 1 C at 1.25 Å, 2 Sn at 2.53–2.83 Å
O ×4 at 0.3361 0.2716 0.4341; neighbours 1 C at 1.26 Å, 1 Sn at 2.20 Å
O ×4 at 0.3613 0.1078 0.7172; neighbours 1 C at 1.26 Å, 1 Sn at 2.18 Å
O ×4 at 0.6852 0.9454 0.1562; neighbours 1 C at 1.24 Å, 1 Sn at 2.66 Å
O ×4 at 0.3701 0.0938 0.1828; neighbours 1 C at 1.26 Å, 1 Sn at 2.22 Å
O ×4 at 0.6397 0.8762 0.4898; neighbours 1 C at 1.29 Å, 1 Sn at 2.09 Å
Volume 131.6 Å³ per formula unit, formation energy -605 kJ/mol

---

### SrCO3
Space group Pnma (No. 62), 20 atoms in the conventional cell
Cell: a = 5.950 Å, b = 5.083 Å, c = 8.391 Å
Sr ×4 at 0.2564 0.7500 0.9164; neighbours 9 O at 2.55–2.71 Å
C ×4 at 0.4124 0.7500 0.2582; neighbours 3 O at 1.28 Å
O ×8 at 0.9115 0.5312 0.3188; neighbours 1 C at 1.29 Å, 3 Sr at 2.57–2.65 Å
O ×4 at 0.0970 0.2500 0.9109; neighbours 1 C at 1.28 Å, 3 Sr at 2.55–2.71 Å
Volume 63.4 Å³ per formula unit, formation energy -1237 kJ/mol

---

### SrC2O5
Space group C2/m (No. 12), 32 atoms in the conventional cell
Cell: a = 10.460 Å, b = 7.572 Å, c = 6.392 Å, β = 105.92 °
Sr ×4 at 0.8136 0.0000 0.9977; neighbours 8 O at 2.48–2.87 Å
C ×4 at 0.5000 0.1034 0.0000; neighbours 2 O at 1.25 Å, 1 C at 1.57 Å
C ×4 at 0.9363 0.0000 0.5404; neighbours 2 O at 1.25 Å, 1 C at 1.56 Å
O ×8 at 0.3950 0.1778 0.0111; neighbours 1 C at 1.25 Å, 2 Sr at 2.55–2.58 Å
O ×4 at 0.9544 0.0000 0.7424; neighbours 1 C at 1.25 Å, 2 Sr at 2.48–2.54 Å
O ×4 at 0.8273 0.0000 0.3983; neighbours 1 C at 1.25 Å, 1 Sr at 2.53 Å
O ×4 at 0.6496 0.0000 0.5567; neighbours 1 Sr at 2.87 Å
Volume 121.7 Å³ per formula unit, formation energy -1138 kJ/mol

---

### SrCO3
Space group C2/m (No. 12), 20 atoms in the conventional cell
Cell: a = 6.912 Å, b = 5.081 Å, c = 8.186 Å, β = 112.97 °
Sr ×2 at 0.0000 0.5000 0.5000; neighbours 8 O at 2.57–2.68 Å
Sr ×2 at 0.0000 0.5000 0.0000; neighbours 10 O at 2.41–2.87 Å
C ×4 at 0.5422 0.5000 0.2311; neighbours 3 O at 1.27–1.29 Å
O ×8 at 0.8702 0.7811 0.6981; neighbours 1 C at 1.29 Å, 3 Sr at 2.57–2.69 Å
O ×4 at 0.6231 0.5000 0.9099; neighbours 1 C at 1.27 Å, 3 Sr at 2.41–2.87 Å
Volume 66.2 Å³ per formula unit, formation energy -1214 kJ/mol

---

### SrC3O6
Space group P2_1/c (No. 14), 40 atoms in the conventional cell
Cell: a = 7.994 Å, b = 9.182 Å, c = 7.356 Å, β = 100.77 °
Sr ×4 at 0.1713 0.6727 0.0422; neighbours 9 O at 2.51–2.73 Å
C ×4 at 0.4854 0.4018 0.1678; neighbours 2 O at 1.20 Å
C ×4 at 0.2760 0.2980 0.0258; neighbours 2 O at 1.19–1.22 Å
C ×4 at 0.0106 0.4986 0.3972; neighbours 2 O at 1.25 Å, 1 C at 1.55 Å
O ×4 at 0.1598 0.3856 0.0088; neighbours 1 C at 1.22 Å, 2 Sr at 2.65 Å
O ×4 at 0.0903 0.6034 0.3443; neighbours 1 C at 1.25 Å, 2 Sr at 2.51–2.53 Å
O ×4 at 0.4452 0.5263 0.1856; neighbours 1 C at 1.20 Å, 1 Sr at 2.62 Å
O ×4 at 0.6048 0.3183 0.1949; neighbours 1 C at 1.21 Å, 2 Sr at 2.72 Å
O ×4 at 0.9465 0.3932 0.3017; neighbours 1 C at 1.25 Å, 2 Sr at 2.59 Å
O ×4 at 0.3171 0.1780 0.9925; neighbours 1 C at 1.19 Å
Volume 132.6 Å³ per formula unit, formation energy -1605 kJ/mol

---

### SrC2O4
Space group P2_12_12_1 (No. 19), 28 atoms in the conventional cell
Cell: a = 6.484 Å, b = 6.507 Å, c = 8.487 Å
Sr ×4 at 0.0253 0.7929 0.5925; neighbours 8 O at 2.48–2.85 Å
C ×4 at 0.3507 0.1006 0.6119; neighbours 2 O at 1.24–1.26 Å, 1 C at 1.56 Å
C ×4 at 0.4214 0.5995 0.8291; neighbours 2 O at 1.25 Å, 1 C at 1.56 Å
O ×4 at 0.3189 0.0148 0.4808; neighbours 1 C at 1.26 Å, 2 Sr at 2.49–2.57 Å
O ×4 at 0.2101 0.1666 0.6978; neighbours 1 C at 1.24 Å, 2 Sr at 2.48–2.85 Å
O ×4 at 0.2967 0.5060 0.9157; neighbours 1 C at 1.25 Å, 2 Sr at 2.51–2.71 Å
O ×4 at 0.3808 0.6846 0.7002; neighbours 1 C at 1.25 Å, 2 Sr at 2.58–2.66 Å
Volume 89.5 Å³ per formula unit, formation energy -1342 kJ/mol

---

### SrC2O4
Space group P2_12_12_1 (No. 19), 28 atoms in the conventional cell
Cell: a = 3.992 Å, b = 7.162 Å, c = 11.810 Å
Sr ×4 at 0.4662 0.9437 0.1184; neighbours 9 O at 2.53–2.86 Å
C ×4 at 0.1028 0.5477 0.1565; neighbours 2 O at 1.24–1.27 Å, 1 C at 1.56 Å
C ×4 at 0.6292 0.9126 0.3948; neighbours 2 O at 1.25 Å, 1 C at 1.56 Å
O ×4 at 0.9869 0.6732 0.0921; neighbours 1 C at 1.27 Å, 3 Sr at 2.62–2.86 Å
O ×4 at 0.0303 0.5234 0.2575; neighbours 1 C at 1.24 Å, 2 Sr at 2.53–2.55 Å
O ×4 at 0.5069 0.7966 0.3278; neighbours 1 C at 1.25 Å, 2 Sr at 2.61–2.69 Å
O ×4 at 0.5589 0.9327 0.4977; neighbours 1 C at 1.25 Å, 2 Sr at 2.53–2.69 Å
Volume 84.4 Å³ per formula unit, formation energy -1371 kJ/mol

---

### SrC3O7
Space group P1 (No. 1), 44 atoms in the conventional cell
Cell: a = 6.115 Å, b = 7.332 Å, c = 15.123 Å, α = 79.38 °, β = 81.75 °, γ = 82.39 °
Sr ×1 at 0.6536 0.7839 0.9616; neighbours 8 O at 2.31–3.38 Å
Sr ×1 at 0.9604 0.1866 0.5300; neighbours 7 O at 2.35–2.85 Å
Sr ×1 at 0.5137 0.2660 0.1059; neighbours 7 O at 2.29–2.97 Å
Sr ×1 at 0.9157 0.7661 0.3807; neighbours 8 O at 2.34–3.33 Å
C ×1 at 0.9178 0.6755 0.6545; neighbours 2 O at 1.16 Å
C ×1 at 0.4275 0.2157 0.6863; neighbours 2 O at 1.16 Å
C ×1 at 0.0625 0.2489 0.2834; neighbours 2 O at 1.16 Å
C ×1 at 0.6300 0.6299 0.2157; neighbours 2 O at 1.16 Å
C ×1 at 0.0123 0.4413 0.0524; neighbours 2 O at 1.24–1.26 Å, 1 C at 1.56 Å
C ×1 at 0.3817 0.9374 0.4172; neighbours 2 O at 1.24–1.26 Å, 1 C at 1.56 Å
C ×1 at 0.1609 0.5686 0.9816; neighbours 2 O at 1.24–1.27 Å, 1 C at 1.56 Å
C ×1 at 0.4914 0.0152 0.4871; neighbours 2 O at 1.25 Å, 1 C at 1.56 Å
C ×1 at 0.8898 0.1792 0.8563; neighbours 2 O at 1.16 Å
C ×1 at 0.3977 0.6950 0.7768; neighbours 2 O at 1.15 Å
C ×1 at 0.1281 0.9160 0.1282; neighbours 2 O at 1.15 Å
C ×1 at 0.4457 0.4794 0.4652; neighbours 2 O at 1.16 Å
O ×1 at 0.8629 0.0457 0.8294; neighbours 1 C at 1.17 Å, 1 Sr at 2.80 Å
O ×1 at 0.4898 0.8068 0.7980; neighbours 1 C at 1.17 Å, 1 Sr at 2.77 Å
O ×1 at 0.1213 0.9190 0.2053; neighbours 1 C at 1.17 Å, 1 Sr at 2.86 Å
O ×1 at 0.5288 0.4249 0.3997; neighbours 1 C at 1.16 Å
O ×1 at 0.8340 0.5453 0.6916; neighbours 1 C at 1.16 Å
O ×1 at 0.2371 0.2213 0.7063; neighbours 1 C at 1.16 Å
O ×1 at 0.2487 0.2742 0.2695; neighbours 1 C at 1.16 Å, 1 Sr at 2.76 Å
O ×1 at 0.8002 0.6591 0.2323; neighbours 1 C at 1.16 Å, 1 Sr at 2.72 Å
O ×1 at 0.5876 0.9495 0.0867; neighbours 1 O at 1.54 Å, 2 Sr at 2.37–2.39 Å
O ×1 at 0.0447 0.4494 0.4217; neighbours 1 O at 1.54 Å, 2 Sr at 2.35 Å
O ×1 at 0.5982 0.0828 0.9953; neighbours 1 O at 1.54 Å, 2 Sr at 2.29–2.31 Å
O ×1 at 0.8788 0.5129 0.4995; neighbours 1 O at 1.54 Å, 2 Sr at 2.34 Å
O ×1 at 0.8056 0.4905 0.0588; neighbours 1 C at 1.26 Å, 2 Sr at 2.52 Å
O ×1 at 0.1731 0.9702 0.4214; neighbours 1 C at 1.26 Å, 2 Sr at 2.52–2.59 Å
O ×1 at 0.3661 0.5463 0.9900; neighbours 1 C at 1.27 Å, 2 Sr at 2.57–2.60 Å
O ×1 at 0.6998 0.9889 0.4820; neighbours 1 C at 1.26 Å, 2 Sr at 2.55 Å
O ×1 at 0.9994 0.8101 0.6214; neighbours 1 C at 1.16 Å, 1 Sr at 2.85 Å
O ×1 at 0.6195 0.2106 0.6702; neighbours 1 C at 1.16 Å, 1 Sr at 2.76 Å
O ×1 at 0.8780 0.2195 0.2952; neighbours 1 C at 1.16 Å, 1 Sr at 3.33 Å
O ×1 at 0.4631 0.5941 0.1993; neighbours 1 C at 1.16 Å, 1 Sr at 2.97 Å
O ×1 at 0.1036 0.3019 0.0985; neighbours 1 C at 1.24 Å, 1 Sr at 2.50 Å
O ×1 at 0.5049 0.8491 0.3630; neighbours 1 C at 1.24 Å, 1 Sr at 2.55 Å
O ×1 at 0.0673 0.6822 0.9236; neighbours 1 C at 1.24 Å, 1 Sr at 2.55 Å
O ×1 at 0.3658 0.0981 0.5429; neighbours 1 C at 1.25 Å, 1 Sr at 2.50 Å
O ×1 at 0.9223 0.3147 0.8786; neighbours 1 C at 1.16 Å
O ×1 at 0.3125 0.5847 0.7529; neighbours 1 C at 1.15 Å
O ×1 at 0.1289 0.9097 0.0525; neighbours 1 C at 1.15 Å, 1 Sr at 3.38 Å
O ×1 at 0.3692 0.5336 0.5316; neighbours 1 C at 1.16 Å
Volume 163.9 Å³ per formula unit, formation energy -1772 kJ/mol